Isostructural QTiClO3, Q = Sm, Eu, Gd, Tb, Dy, Ho, Er, Tm and Lu, C2/m (No. 12) (calculated, ±3 kJ/mol per atom)

compound	a (Å)	b (Å)	c (Å)	β (°)	volume per formula unit (Å³)	energy of formation (kJ/mol)
SmTiClO3	9.692	3.925	10.037	106.7	91.4	-1951
EuTiClO3	9.695	3.912	9.994	106.7	90.8	-1864
GdTiClO3	9.698	3.906	9.924	106.8	90.0	-1952
TbTiClO3	9.693	3.892	9.855	106.8	89.0	-1960
DyTiClO3	9.685	3.889	9.802	106.8	88.4	-1967
HoTiClO3	9.685	3.880	9.744	106.8	87.6	-1971
ErTiClO3	9.689	3.873	9.690	106.8	87.0	-1974
TmTiClO3	9.697	3.860	9.649	106.8	86.4	-1968
LuTiClO3	9.735	3.830	9.552	106.6	85.3	-1959


Ti chlorides (±0.03 eV per atom of the compound)

TiCl2: Cl per Ti 2.00; formation energy per Ti -5.23 eV; formation energy per Cl -2.61 eV. TiCl3: Cl per Ti 3.00; formation energy per Ti -7.49 eV; formation energy per Cl -2.50 eV. TiCl4: Cl per Ti 4.00; formation energy per Ti -8.58 eV; formation energy per Cl -2.15 eV.

2 TiCl2 + Cl2 → 2 TiCl3: -4.51 ± 0.16 eV, or -2.26 per Cl
2 TiCl3 + Cl2 → 2 TiCl4: -2.19 ± 0.2 eV, or -1.10 per Cl